## Crystal structures of SrMg14NbO16 (calculated, ±5 kcal/mol)

1) P4/mmm, 320.9 Å³ per formula unit, energy above the lowest 0.0 kcal/mol; a = 8.584 Å, c = 4.355 Å
   Sr: 6 O at 2.18–2.32 Å
   Mg: 6 O at 1.97–2.23 Å
   Nb: 6 O at 2.18–2.22 Å
   O: 4 to 6 Mg at 1.97–2.23 Å, 0 to 2 Sr at 2.18–2.32 Å, 0 to 2 Nb at 2.18–2.22 Å

2) Pmmm, 322.9 Å³ per formula unit, energy above the lowest 10.3 kcal/mol; a = 4.347 Å, b = 8.544 Å, c = 8.694 Å
   Sr: 6 O at 2.17–2.33 Å
   Mg: 6 O at 1.94–2.22 Å
   Nb: 6 O at 2.11–2.25 Å
   O: 4 to 6 Mg at 1.94–2.22 Å, 0 to 2 Sr at 2.17–2.33 Å, 0 to 2 Nb at 2.11–2.25 Å

---

## Crystal structures of SrMg14Ni (±7 meV/atom)

A) Amm2, 372.1 Å³ per formula unit, energy above the lowest 0 meV/atom
   Sr: 2 Ni at 3.16 Å, 14 Mg at 3.23–3.97 Å
   Mg: 7 to 12 Mg at 2.94–3.43 Å, 0 to 1 Ni at 2.68–3.09 Å, 0 to 2 Sr at 3.23–3.97 Å
   Ni: 8 Mg at 2.68–3.09 Å, 2 Sr at 3.16 Å
B) P-6m2, 370.9 Å³ per formula unit, energy above the lowest 22 meV/atom
   Sr: 12 Mg at 3.23–3.37 Å
   Mg: 10 to 12 Mg at 3.00–3.39 Å, 0 to 2 Ni at 2.92–3.23 Å, 0 to 2 Sr at 3.23–3.37 Å
   Ni: 12 Mg at 2.92–3.23 Å

---

## Crystal structures of SrMg14NiO16

1) P4/mmm, 312.5 Å³ per formula unit, energy above the lowest 1 meV/atom; a = 8.510 Å, c = 4.315 Å
   Sr: 6 O at 2.16–2.31 Å
   Mg: 6 O at 1.94–2.21 Å
   Ni: 6 O at 2.09–2.16 Å
   O: 4 to 6 Mg at 1.94–2.21 Å, 0 to 2 Ni at 2.09–2.16 Å, 0 to 2 Sr at 2.16–2.31 Å
2) Pmmm, 312.5 Å³ per formula unit, energy above the lowest 0 meV/atom; a = 4.317 Å, b = 8.502 Å, c = 8.514 Å
   Sr: 6 O at 2.16–2.31 Å
   Mg: 6 O at 1.95–2.21 Å
   Ni: 6 O at 1.95–2.17 Å
   O: 4 to 6 Mg at 1.95–2.21 Å, 0 to 2 Ni at 1.95–2.17 Å, 0 to 2 Sr at 2.16–2.31 Å

---

## Crystal structures of SrMg14Si (±10 kJ/mol)

a) P-6m2, 377.3 Å³ per formula unit, energy above the lowest 56.3 kJ/mol
   Sr: 12 Mg at 3.24–3.36 Å
   Mg: 10 to 12 Mg at 3.05–3.38 Å, 0 to 2 Sr at 3.24–3.36 Å, 0 to 1 Si at 3.01 Å
   Si: 6 Mg at 3.01 Å

b) Amm2, 376.1 Å³ per formula unit, energy above the lowest 0.0 kJ/mol
   Sr: 2 Si at 3.17 Å, 14 Mg at 3.25–4.17 Å
   Mg: 8 to 12 Mg at 3.01–3.47 Å, 0 to 1 Si at 2.83–3.04 Å, 0 to 2 Sr at 3.25–4.17 Å
   Si: 4 Mg at 2.83–3.04 Å, 2 Sr at 3.17 Å